Crystal structure (computed, from a machine-learned potential, ±0.03 eV per atom)

### Y2SO2
Space group P-3m1 (No. 164), 5 atoms in the conventional cell
Cell: a = 3.772 Å, c = 6.564 Å
Y ×2 at 0.6667 0.3333 0.2176; neighbours 4 O at 2.25–2.28 Å, 3 S at 2.86 Å
S ×1 at 0.0000 0.0000 0.5000; neighbours 6 Y at 2.86 Å
O ×2 at 0.3333 0.6667 0.1298; neighbours 4 Y at 2.25–2.28 Å
Volume 80.9 Å³ per formula unit, formation energy -18.04 eV per formula unit